# Relaxed crystal structures (computed, machine-learned potential, ±5 kJ/mol per atom)

### NaCaHg2
Space group P1 (No. 1), 4 atoms in the conventional cell
Cell: a = 3.879 Å, b = 5.714 Å, c = 5.938 Å, α = 99.05 °, β = 108.87 °, γ = 109.24 °
Na ×1 at 0.8288 0.7871 0.8772; neighbours 6 Hg at 3.00–3.41 Å, 5 Ca at 3.65–3.91 Å, 2 Na at 3.88 Å
Ca ×1 at 0.8356 0.3814 0.2946; neighbours 6 Hg at 3.13–3.23 Å, 5 Na at 3.65–3.91 Å, 2 Ca at 3.88 Å
Hg ×1 at 0.0910 0.3335 0.8467; neighbours 2 Hg at 3.00 Å, 3 Na at 3.00–3.09 Å, 3 Ca at 3.13–3.19 Å
Hg ×1 at 0.2445 0.9980 0.4815; neighbours 2 Hg at 3.00 Å, 3 Ca at 3.18–3.23 Å, 3 Na at 3.25–3.41 Å
Volume 112.3 Å³ per formula unit, formation energy −107 kJ/mol

---

### CaHgO3
Space group Pm (No. 6), 5 atoms in the conventional cell
Cell: a = 4.200 Å, b = 4.093 Å, c = 4.211 Å, β = 93.52 °
Ca ×1 at 0.0620 0.0000 0.8804; neighbours 6 O at 2.38–2.57 Å
Hg ×1 at 0.5000 0.5000 0.5026; neighbours 6 O at 2.07–2.16 Å
O ×1 at 0.4182 0.5000 0.0046; neighbours 2 Hg at 2.10–2.16 Å, 2 Ca at 2.57 Å
O ×1 at 0.5208 0.0000 0.5741; neighbours 2 Hg at 2.07 Å, 2 Ca at 2.38–2.54 Å
O ×1 at 0.9989 0.5000 0.5382; neighbours 2 Hg at 2.09–2.12 Å, 2 Ca at 2.51 Å
Volume 72.2 Å³ per formula unit, formation energy −492 kJ/mol

---

### CaHg2Pb
Space group I4/mmm (No. 139), 8 atoms in the conventional cell
Cell: a = 4.728 Å, c = 8.964 Å
Ca ×2 at 0.5000 0.5000 0.5000; neighbours 8 Hg at 3.26 Å, 4 Pb at 3.34 Å
Hg ×4 at 0.0000 0.5000 0.7500; neighbours 4 Ca at 3.26 Å, 4 Pb at 3.26 Å
Pb ×2 at 0.5000 0.5000 0.0000; neighbours 8 Hg at 3.26 Å, 4 Ca at 3.34 Å
Volume 100.2 Å³ per formula unit, formation energy −151 kJ/mol
Same arrangement of atoms: NaHg2Bi

---

### CaPd2Hg
Space group I4/mmm (No. 139), 8 atoms in the conventional cell
Cell: a = 4.841 Å, c = 6.265 Å
Ca ×2 at 0.5000 0.5000 0.5000; neighbours 8 Pd at 2.88 Å, 6 Hg at 3.13–3.42 Å
Hg ×2 at 0.5000 0.5000 0.0000; neighbours 8 Pd at 2.88 Å, 6 Ca at 3.13–3.42 Å
Pd ×4 at 0.5000 0.0000 0.7500; neighbours 4 Ca at 2.88 Å, 4 Hg at 2.88 Å, 6 Pd at 3.13–3.42 Å
Volume 73.4 Å³ per formula unit, formation energy −219 kJ/mol

---

### CaPmHg2
Space group Fm-3m (No. 225), 16 atoms in the conventional cell
Cell: a = 7.458 Å
Ca ×4 at 0.0000 0.5000 0.5000; neighbours 8 Hg at 3.23 Å, 6 Pm at 3.73 Å
Pm ×4 at 0.0000 0.0000 0.5000; neighbours 8 Hg at 3.23 Å, 6 Ca at 3.73 Å
Hg ×8 at 0.2500 0.2500 0.7500; neighbours 4 Pm at 3.23 Å, 4 Ca at 3.23 Å
Volume 103.7 Å³ per formula unit, formation energy −244 kJ/mol
Same arrangement of atoms: CeHoZn2, MgPrHg2, CsRbK2, LiSmIn2

---

### CaPrHg2
Space group Fm-3m (No. 225), 16 atoms in the conventional cell
Cell: a = 7.505 Å
Ca ×4 at 0.5000 0.0000 0.5000; neighbours 8 Hg at 3.25 Å, 6 Pr at 3.75 Å
Pr ×4 at 0.0000 0.0000 0.5000; neighbours 8 Hg at 3.25 Å, 6 Ca at 3.75 Å
Hg ×8 at 0.7500 0.2500 0.2500; neighbours 4 Pr at 3.25 Å, 4 Ca at 3.25 Å
Volume 105.7 Å³ per formula unit, formation energy −246 kJ/mol
Same arrangement of atoms: Mg2HoSc, Li2AgPb, NaYbAu2, DyAu2In


# Relaxed crystal structures (±1.2 kcal/mol per atom)

### Ca2PtHg
Space group P4/mmm (No. 123), 4 atoms in the conventional cell
Cell: a = 5.019 Å, c = 3.657 Å
Ca ×2 at 0.5000 0.0000 0.5000; neighbours 4 Hg at 3.11 Å, 4 Pt at 3.11 Å, 6 Ca at 3.55–3.66 Å
Hg ×1 at 0.5000 0.5000 0.0000; neighbours 8 Ca at 3.11 Å
Pt ×1 at 0.0000 0.0000 0.0000; neighbours 8 Ca at 3.11 Å
Volume 92.1 Å³ per formula unit, formation energy −56 kcal/mol

---

### CaScHg2
Space group Fm-3m (No. 225), 16 atoms in the conventional cell
Cell: a = 7.172 Å
Ca ×4 at 0.5000 0.0000 0.5000; neighbours 8 Hg at 3.11 Å, 6 Sc at 3.59 Å
Sc ×4 at 0.0000 0.0000 0.5000; neighbours 8 Hg at 3.11 Å, 6 Ca at 3.59 Å
Hg ×8 at 0.7500 0.2500 0.7500; neighbours 4 Sc at 3.11 Å, 4 Ca at 3.11 Å
Volume 92.2 Å³ per formula unit, formation energy −49 kcal/mol

---

### Ca2HgTl
Space group P4/mmm (No. 123), 4 atoms in the conventional cell
Cell: a = 5.371 Å, c = 3.741 Å
Ca ×2 at 0.0000 0.5000 0.5000; neighbours 4 Tl at 3.27 Å, 4 Hg at 3.27 Å, 6 Ca at 3.74–3.80 Å
Tl ×1 at 0.5000 0.5000 0.0000; neighbours 8 Ca at 3.27 Å
Hg ×1 at 0.0000 0.0000 0.0000; neighbours 8 Ca at 3.27 Å
Volume 107.9 Å³ per formula unit, formation energy −52 kcal/mol

---

### CaTmHg2
Space group Fm-3m (No. 225), 16 atoms in the conventional cell
Cell: a = 7.324 Å
Ca ×4 at 0.5000 0.5000 0.0000; neighbours 8 Hg at 3.17 Å, 6 Tm at 3.66 Å
Tm ×4 at 0.0000 0.0000 0.5000; neighbours 8 Hg at 3.17 Å, 6 Ca at 3.66 Å
Hg ×8 at 0.7500 0.2500 0.2500; neighbours 4 Tm at 3.17 Å, 4 Ca at 3.17 Å
Volume 98.2 Å³ per formula unit, formation energy −56 kcal/mol

---

### CaHo3
Space group I4/mmm (No. 139), 8 atoms in the conventional cell
Cell: a = 5.070 Å, c = 10.096 Å
Ca ×2 at 0.0000 0.0000 0.0000; neighbours 12 Ho at 3.58 Å
Ho ×4 at 0.0000 0.5000 0.2500; neighbours 8 Ho at 3.58 Å, 4 Ca at 3.58 Å
Ho ×2 at 0.0000 0.0000 0.5000; neighbours 8 Ho at 3.58 Å, 4 Ca at 3.59 Å
Volume 129.8 Å³ per formula unit, formation energy 16 kcal/mol

---

### CaHoMn2O6
Space group Pmn2_1 (No. 31), 20 atoms in the conventional cell
Cell: a = 7.451 Å, b = 5.430 Å, c = 5.249 Å
Ca ×2 at 0.5000 0.6991 0.4893; neighbours 9 O at 2.30–3.02 Å
Ho ×2 at 0.5000 0.1877 0.0152; neighbours 9 O at 2.25–3.08 Å
Mn ×4 at 0.7501 0.7460 0.0005; neighbours 6 O at 1.92–1.96 Å
O ×2 at 0.0000 0.7274 0.0961; neighbours 2 Mn at 1.93 Å, 2 Ho at 2.25–3.08 Å, 1 Ca at 2.38 Å
O ×4 at 0.7021 0.4488 0.1972; neighbours 2 Mn at 1.94 Å, 1 Ho at 2.28 Å, 2 Ca at 2.54–2.60 Å
O ×4 at 0.7067 0.9602 0.2917; neighbours 2 Mn at 1.95 Å, 1 Ca at 2.34 Å, 2 Ho at 2.45–2.61 Å
O ×2 at 0.0000 0.2227 0.4204; neighbours 2 Mn at 1.92 Å, 1 Ho at 2.28 Å, 2 Ca at 2.30–3.02 Å
Volume 106.2 Å³ per formula unit, formation energy −648 kcal/mol

---

### Ca5Ho3Mn3Ti5O24
Space group P1 (No. 1), 40 atoms in the conventional cell
Cell: a = 5.315 Å, b = 5.551 Å, c = 15.048 Å, α = 90.15 °, β = 90.09 °, γ = 90.69 °
Ca ×1 at 0.0103 0.0496 0.6236; neighbours 9 O at 2.30–3.03 Å
Ca ×1 at 0.0156 0.0594 0.1283; neighbours 9 O at 2.29–3.11 Å
Ca ×1 at 0.4923 0.5523 0.6241; neighbours 9 O at 2.29–3.09 Å
Ca ×1 at 0.5079 0.4551 0.8729; neighbours 9 O at 2.34–3.03 Å
Ca ×1 at 0.9922 0.9561 0.8717; neighbours 9 O at 2.30–3.07 Å
Ho ×1 at 0.4866 0.5705 0.1293; neighbours 9 O at 2.23–3.17 Å
Ho ×1 at 0.5161 0.4262 0.3736; neighbours 9 O at 2.26–3.18 Å
Ho ×1 at 0.9806 0.9262 0.3740; neighbours 9 O at 2.25–3.19 Å
Ti ×1 at 0.9918 0.5169 0.0014; neighbours 6 O at 1.87–2.11 Å
Ti ×1 at 0.0103 0.5008 0.7487; neighbours 6 O at 1.88–2.06 Å
Ti ×1 at 0.0085 0.4947 0.5006; neighbours 6 O at 1.85–2.03 Å
Ti ×1 at 0.5109 0.9955 0.7488; neighbours 6 O at 1.90–2.08 Å
Ti ×1 at 0.5074 0.0219 0.0012; neighbours 6 O at 1.87–2.10 Å
Mn ×1 at 0.0031 0.4944 0.2498; neighbours 6 O at 1.90–2.11 Å
Mn ×1 at 0.4973 0.9992 0.2508; neighbours 6 O at 1.87–2.15 Å
Mn ×1 at 0.4930 0.9932 0.4995; neighbours 6 O at 1.93–2.13 Å
O ×1 at 0.0743 0.5223 0.8760; neighbours 2 Ti at 1.94 Å, 3 Ca at 2.34–3.03 Å
O ×1 at 0.1067 0.5283 0.3743; neighbours 1 Mn at 1.96 Å, 1 Ti at 1.98 Å, 3 Ho at 2.26–3.18 Å
O ×1 at 0.1893 0.8019 0.5189; neighbours 1 Mn at 1.94 Å, 1 Ti at 1.97 Å, 2 Ca at 2.30–2.66 Å, 1 Ho at 2.55 Å
O ×1 at 0.2007 0.7925 0.7301; neighbours 2 Ti at 1.92–2.00 Å, 3 Ca at 2.38–2.60 Å
O ×1 at 0.2124 0.8101 0.2262; neighbours 2 Mn at 1.87–2.10 Å, 1 Ca at 2.29 Å, 2 Ho at 2.46–2.63 Å
O ×1 at 0.2108 0.7842 0.0258; neighbours 2 Ti at 1.91–2.08 Å, 2 Ca at 2.41–2.77 Å, 1 Ho at 2.45 Å
O ×1 at 0.3027 0.3220 0.2268; neighbours 2 Mn at 1.90–2.11 Å, 2 Ho at 2.23–2.54 Å, 1 Ca at 2.57 Å
O ×1 at 0.2852 0.2955 0.7304; neighbours 2 Ti at 1.88–2.08 Å, 3 Ca at 2.40–2.60 Å
O ×1 at 0.2949 0.3169 0.5197; neighbours 1 Ti at 1.85 Å, 1 Mn at 2.11 Å, 2 Ca at 2.29–2.63 Å, 1 Ho at 2.56 Å
O ×1 at 0.3066 0.2982 0.0262; neighbours 2 Ti at 1.92–2.11 Å, 1 Ho at 2.36 Å, 2 Ca at 2.55–2.69 Å
O ×1 at 0.4197 0.0220 0.8768; neighbours 2 Ti at 1.93–1.99 Å, 3 Ca at 2.30–3.07 Å
O ×1 at 0.3913 0.0287 0.3771; neighbours 2 Mn at 1.93–1.99 Å, 3 Ho at 2.25–3.19 Å
O ×1 at 0.5916 0.9687 0.1238; neighbours 1 Ti at 1.92 Å, 1 Mn at 1.98 Å, 1 Ho at 2.28 Å, 2 Ca at 2.30–3.11 Å
O ×1 at 0.5746 0.9765 0.6243; neighbours 1 Ti at 1.91 Å, 1 Mn at 1.93 Å, 3 Ca at 2.35–3.03 Å
O ×1 at 0.7049 0.7016 0.9814; neighbours 2 Ti at 1.87–2.10 Å, 2 Ca at 2.36–2.65 Å, 1 Ho at 2.61 Å
O ×1 at 0.7028 0.7150 0.7705; neighbours 2 Ti at 1.90–2.06 Å, 3 Ca at 2.35–2.62 Å
O ×1 at 0.7095 0.6783 0.2751; neighbours 2 Mn at 1.91–2.15 Å, 3 Ho at 2.28–2.56 Å
O ×1 at 0.7115 0.6848 0.4680; neighbours 1 Ti at 1.97 Å, 1 Mn at 2.13 Å, 2 Ho at 2.26–2.41 Å, 1 Ca at 2.72 Å
O ×1 at 0.8001 0.2023 0.9784; neighbours 2 Ti at 1.87–2.04 Å, 3 Ca at 2.35–2.66 Å
O ×1 at 0.7845 0.2126 0.7703; neighbours 2 Ti at 1.90–2.02 Å, 3 Ca at 2.37–2.68 Å
O ×1 at 0.7978 0.1964 0.4722; neighbours 1 Mn at 2.01 Å, 1 Ti at 2.03 Å, 2 Ho at 2.33–2.47 Å, 1 Ca at 2.67 Å
O ×1 at 0.7902 0.1814 0.2806; neighbours 2 Mn at 1.90–2.11 Å, 2 Ho at 2.25–2.44 Å, 1 Ca at 2.68 Å
O ×1 at 0.9153 0.4768 0.6247; neighbours 2 Ti at 1.93 Å, 3 Ca at 2.29–3.09 Å
O ×1 at 0.8986 0.4711 0.1241; neighbours 1 Ti at 1.93 Å, 1 Mn at 1.97 Å, 2 Ho at 2.27–3.17 Å, 1 Ca at 2.38 Å
Volume 444.0 Å³ per formula unit, formation energy −3034 kcal/mol

---

### CaNi2HoO6
Space group Pmn2_1 (No. 31), 20 atoms in the conventional cell
Cell: a = 7.337 Å, b = 5.365 Å, c = 5.182 Å
Ca ×2 at 0.0000 0.1938 0.4880; neighbours 10 O at 2.28–3.13 Å
Ho ×2 at 0.0000 0.6849 0.0160; neighbours 10 O at 2.23–3.21 Å
Ni ×4 at 0.7498 0.2457 0.0005; neighbours 6 O at 1.89–1.94 Å
O ×2 at 0.5000 0.2315 0.0935; neighbours 2 Ni at 1.90 Å, 2 Ho at 2.23–3.03 Å, 2 Ca at 2.35–3.13 Å
O ×4 at 0.7957 0.9494 0.1965; neighbours 2 Ni at 1.92 Å, 1 Ho at 2.27 Å, 2 Ca at 2.50–2.54 Å
O ×4 at 0.7928 0.4588 0.2948; neighbours 2 Ni at 1.93 Å, 1 Ca at 2.31 Å, 2 Ho at 2.42–2.55 Å
O ×2 at 0.5000 0.7247 0.4190; neighbours 2 Ni at 1.89 Å, 2 Ho at 2.25–3.21 Å, 2 Ca at 2.28–2.98 Å
Volume 102.0 Å³ per formula unit, formation energy −504 kcal/mol